# Relaxed crystal structures (computed, machine-learned potential, ±3 kJ/mol per atom)

Na3AlTiSi2SO12
Space group Cc (No. 9), 80 atoms in the conventional cell
Cell: a = 15.079 Å, b = 8.688 Å, c = 8.722 Å, β = 125.33 °
Na ×4 at 0.6908 0.4378 0.6143
Na ×4 at 0.8210 0.9311 0.8870
Na ×4 at 0.7616 0.7424 0.5146
Ti ×4 at 0.5999 0.7358 0.6376
Al ×4 at 0.8950 0.7436 0.3523
Si ×4 at 0.8535 0.5978 0.9700
Si ×4 at 0.4925 0.5426 0.2409
S ×4 at 0.6435 0.1012 0.5347
O ×4 at 0.3402 0.1403 0.1337
O ×4 at 0.4190 0.4292 0.2691
O ×4 at 0.5385 0.1591 0.4788
O ×4 at 0.1629 0.3667 0.8914
O ×4 at 0.0806 0.0611 0.7298
O ×4 at 0.9692 0.3243 0.5284
O ×4 at 0.7262 0.8230 0.2143
O ×4 at 0.9172 0.8558 0.5560
O ×4 at 0.8454 0.5832 0.4288
O ×4 at 0.7597 0.6872 0.7743
O ×4 at 0.5780 0.6458 0.4264
O ×4 at 0.6555 0.9343 0.5677
Volume 233.1 Å³ per formula unit, formation energy -5202 kJ/mol

Na8Al2Ti2Si5SO24
Space group P1 (No. 1), 126 atoms in the conventional cell
Cell: a = 8.778 Å, b = 8.794 Å, c = 21.223 Å, α = 90.39 °, β = 90.14 °, γ = 119.74 °
Na: neighbours 6 to 8 O at 2.28–3.05 Å
Ti: neighbours 6 O at 1.79–2.28 Å
Al: neighbours 5 to 6 O at 1.76–2.12 Å
Si: neighbours 4 O at 1.59–1.66 Å
S: neighbours 4 O at 1.45–1.48 Å
O: neighbours 0 to 1 Si at 1.59–1.66 Å, 0 to 1 Al at 1.76–2.12 Å, 1 to 3 Na at 2.28–3.05 Å, 0 to 1 Ti at 1.79–2.28 Å, 0 to 1 S at 1.45–1.48 Å
Volume 474.1 Å³ per formula unit, formation energy -11376 kJ/mol


# Relaxed crystal structures (±0.07 eV per atom)

### Ti2Al3
Space group I4_1/amd (No. 141), 40 atoms in the conventional cell
Cell: a = 6.135 Å, c = 18.397 Å
Ti ×16; neighbours 8 Al at 2.72–3.07 Å, 4 Ti at 2.80–3.31 Å
Al ×16; neighbours 5 Al at 2.66–2.71 Å, 5 Ti at 2.81–3.07 Å
Al ×8; neighbours 4 Al at 2.66 Å, 6 Ti at 2.72–3.07 Å
Volume 86.6 Å³ per formula unit, formation energy -0.45 eV per formula unit

### Li2VP2O8
Space group Cm (No. 8), 26 atoms in the conventional cell
Cell: a = 7.877 Å, b = 5.250 Å, c = 6.300 Å, β = 92.26 °
Li ×2; neighbours 4 O at 1.88–2.15 Å
Li ×2; neighbours 6 O at 1.90–2.36 Å
V ×2; neighbours 6 O at 1.83–2.01 Å
P ×2; neighbours 4 O at 1.48–1.56 Å
P ×2; neighbours 4 O at 1.47–1.56 Å
O ×2; neighbours 1 P at 1.47 Å, 1 Li at 1.90 Å
O ×2; neighbours 1 P at 1.55 Å, 1 V at 1.93 Å, 1 Li at 2.08 Å
O ×2; neighbours 1 P at 1.56 Å, 1 V at 1.83 Å
O ×2; neighbours 1 P at 1.48 Å, 2 Li at 1.88–1.98 Å
O ×4; neighbours 1 P at 1.56 Å, 1 V at 1.89 Å, 1 Li at 2.20 Å
O ×4; neighbours 1 P at 1.56 Å, 1 V at 2.01 Å, 2 Li at 2.15–2.36 Å
Volume 130.2 Å³ per formula unit, formation energy -32.86 eV per formula unit

### VH6O3F3
Space group P1 (No. 1), 13 atoms in the conventional cell
Cell: a = 4.903 Å, b = 5.757 Å, c = 7.208 Å, α = 108.79 °, β = 94.21 °, γ = 104.90 °
V ×1; neighbours 1 O at 1.56 Å, 3 F at 1.72 Å
H ×1
H ×1; neighbours 1 H at 0.74 Å
H ×1; neighbours 1 H at 0.74 Å
H ×1; neighbours 1 H at 0.74 Å
H ×1
H ×1; neighbours 1 H at 0.74 Å
O ×1; neighbours 1 V at 1.56 Å
O ×1; neighbours 1 O at 1.21 Å
O ×1; neighbours 1 O at 1.21 Å
F ×1; neighbours 1 V at 1.72 Å
F ×1; neighbours 1 V at 1.72 Å
F ×1; neighbours 1 V at 1.73 Å
Volume 183.4 Å³ per formula unit, formation energy -13.16 eV per formula unit

### Li2CoSnO4
Space group P2/m (No. 10), 8 atoms in the conventional cell
Cell: a = 5.166 Å, b = 3.044 Å, c = 5.279 Å, β = 109.85 °
Li ×1; neighbours 6 O at 2.11–2.18 Å
Li ×1; neighbours 6 O at 2.19–2.25 Å
Co ×1; neighbours 6 O at 2.10–2.17 Å
Sn ×1; neighbours 6 O at 2.03–2.08 Å
O ×2; neighbours 2 Sn at 2.08 Å, 3 Li at 2.11–2.19 Å, 1 Co at 2.17 Å
O ×2; neighbours 1 Sn at 2.03 Å, 2 Co at 2.10 Å, 3 Li at 2.18–2.25 Å
Volume 78.1 Å³ per formula unit, formation energy -15.36 eV per formula unit

### PaHfTc2
Space group Fm-3m (No. 225), 16 atoms in the conventional cell
Cell: a = 6.678 Å
Hf ×4; neighbours 8 Tc at 2.89 Å, 6 Pa at 3.34 Å
Pa ×4; neighbours 8 Tc at 2.89 Å, 6 Hf at 3.34 Å, 12 Pa at 4.72 Å
Tc ×8; neighbours 4 Pa at 2.89 Å, 4 Hf at 2.89 Å, 6 Tc at 3.34 Å
Volume 74.4 Å³ per formula unit, formation energy -1.59 eV per formula unit

### Na9SmGe4Se12
Space group C2 (No. 5), 52 atoms in the conventional cell
Cell: a = 13.985 Å, b = 12.176 Å, c = 7.856 Å, β = 105.42 °
Na ×4; neighbours 6 Se at 2.95–3.21 Å
Na ×4; neighbours 6 Se at 2.95–3.24 Å
Na ×4; neighbours 6 Se at 2.90–3.18 Å
Na ×2; neighbours 6 Se at 2.99–3.05 Å
Na ×2; neighbours 6 Se at 2.97–3.15 Å
Na ×2; neighbours 6 Se at 2.99–3.06 Å
Sm ×2; neighbours 6 Se at 2.91–2.94 Å
Ge ×4; neighbours 3 Se at 2.33–2.41 Å, 1 Ge at 2.40 Å
Ge ×4; neighbours 3 Se at 2.32–2.37 Å, 1 Ge at 2.42 Å
Se ×4; neighbours 1 Ge at 2.33 Å, 5 Na at 2.97–3.05 Å
Se ×4; neighbours 1 Ge at 2.37 Å, 1 Sm at 2.93 Å, 4 Na at 3.03–3.18 Å
Se ×4; neighbours 1 Ge at 2.41 Å, 1 Sm at 2.91 Å, 4 Na at 2.96–3.24 Å
Se ×4; neighbours 1 Ge at 2.32 Å, 5 Na at 2.92–3.10 Å
Se ×4; neighbours 1 Ge at 2.34 Å, 5 Na at 2.90–3.15 Å
Se ×4; neighbours 1 Ge at 2.37 Å, 1 Sm at 2.94 Å, 4 Na at 2.98–3.21 Å
Volume 644.8 Å³ per formula unit, formation energy -29.16 eV per formula unit


# Na3AlTiSiP2O12 polymorphs (±7 meV/atom)

1) Cc, 228.5 Å³ per formula unit, relative energy 0 meV/atom
   Na: 6 to 8 O at 2.26–3.00 Å
   Ti: 6 O at 1.80–2.11 Å
   Al: 6 O at 1.82–2.06 Å
   Si: 4 O at 1.59–1.67 Å
   P: 4 O at 1.50–1.56 Å
   O: 0 to 1 P at 1.50–1.56 Å, 0 to 1 Al at 1.82–2.06 Å, 0 to 3 Na at 2.26–3.00 Å, 0 to 1 Si at 1.59–1.67 Å, 0 to 1 Ti at 1.80–2.11 Å
2) Cc, 229.9 Å³ per formula unit, relative energy 4 meV/atom
   Na: 6 to 8 O at 2.25–2.99 Å
   Ti: 6 O at 1.85–2.08 Å
   Al: 6 O at 1.77–2.18 Å
   Si: 4 O at 1.59–1.65 Å
   P: 4 O at 1.52–1.55 Å
   O: 0 to 1 Si at 1.59–1.65 Å, 0 to 1 Al at 1.77–2.18 Å, 1 to 3 Na at 2.25–2.99 Å, 0 to 1 P at 1.52–1.55 Å, 0 to 1 Ti at 1.85–2.08 Å


# AlTi2O4 polymorphs (±1.1 kcal/mol)

a) Imm2, 68.5 Å³ per formula unit, relative energy 27.7 kcal/mol; a = 5.657 Å, b = 5.998 Å, c = 8.070 Å
   Ti (0.500, 0.238, 0.008): 6 O at 1.98–2.06 Å, 3 Ti at 2.70–2.85 Å
   Ti (0.725, 0.000, 0.244): 6 O at 2.13–2.27 Å, 3 Ti at 2.54–2.70 Å
   Al (0.754, 0.500, 0.247): 6 O at 1.89–1.94 Å
   O (0.260, 0.000, 0.981): 1 Al at 1.89 Å, 3 Ti at 1.98–2.13 Å
   O (0.000, 0.784, 0.754): 2 Al at 1.94 Å, 3 Ti at 2.00–2.13 Å
   O (0.500, 0.775, 0.753): 2 Al at 1.94 Å, 3 Ti at 2.06–2.27 Å
   O (0.270, 0.500, 0.012): 1 Al at 1.90 Å, 3 Ti at 2.04–2.18 Å

b) I4_1/a, 74.0 Å³ per formula unit, relative energy 64.8 kcal/mol; a = 5.377 Å, c = 10.238 Å; origin choice 2
   Ti (0.500, 0.000, 0.000): 4 O at 1.95–2.01 Å, 2 Ti at 2.69 Å
   Al (0.000, 0.750, 0.875): 4 O at 1.84 Å
   O (0.186, 0.469, 0.906): 1 Al at 1.84 Å, 2 Ti at 1.95–2.01 Å

c) F-43m, 71.2 Å³ per formula unit, relative energy 0.0 kcal/mol; a = 8.290 Å
   Ti (0.366, 0.366, 0.866): 6 O at 2.04–2.14 Å, 3 Ti at 2.73 Å
   Al (0.750, 0.750, 0.250): 4 O at 1.80 Å
   Al (0.500, 0.500, 0.500): 4 O at 1.73 Å
   O (0.624, 0.376, 0.876): 1 Al at 1.80 Å, 3 Ti at 2.14 Å
   O (0.379, 0.379, 0.621): 1 Al at 1.73 Å, 3 Ti at 2.04 Å